Crystal structures (calculated, ±0.03 eV/atom)

BaMnS2
Space group Pnma (No. 62), 16 atoms in the conventional cell
Cell: a = 7.114 Å, b = 4.114 Å, c = 13.930 Å
Ba ×4 at 0.1961 0.7500 0.3697; neighbours 7 S at 3.18–3.35 Å
Mn ×4 at 0.7177 0.2500 0.3667; neighbours 4 S at 2.39–2.43 Å
S ×4 at 0.0431 0.7500 0.7581; neighbours 2 Mn at 2.39–2.43 Å, 4 Ba at 3.18–3.21 Å
S ×4 at 0.2583 0.7500 0.0424; neighbours 2 Mn at 2.43 Å, 3 Ba at 3.18–3.35 Å
Volume 101.9 Å³ per formula unit, formation energy -1.812 eV/atom

Fe5O7F3
Space group P1 (No. 1), 30 atoms in the conventional cell
Cell: a = 4.575 Å, b = 4.577 Å, c = 14.746 Å, α = 89.80 °, β = 89.80 °, γ = 88.71 °
Fe ×1 at 0.9982 0.0104 0.0010; neighbours 4 O at 1.87–1.97 Å, 2 F at 1.99–2.02 Å
Fe ×1 at 0.0144 0.9709 0.7949; neighbours 4 O at 1.87–1.95 Å, 2 F at 2.03–2.14 Å
Fe ×1 at 0.0345 0.9911 0.6055; neighbours 4 O at 1.87–1.94 Å, 2 F at 2.03–2.16 Å
Fe ×1 at 0.0067 0.0186 0.3991; neighbours 4 O at 1.87–1.98 Å, 2 F at 2.02–2.06 Å
Fe ×1 at 0.0135 0.0188 0.1999; neighbours 4 O at 1.85–2.01 Å, 2 F at 2.00 Å
Fe ×1 at 0.5224 0.5460 0.9078; neighbours 4 O at 1.89–1.97 Å, 2 F at 2.07–2.11 Å
Fe ×1 at 0.4630 0.4865 0.4925; neighbours 4 O at 1.89–1.97 Å, 2 F at 2.07–2.09 Å
Fe ×1 at 0.4876 0.5174 0.7002; neighbours 4 O at 1.89–1.96 Å, 2 F at 2.09 Å
Fe ×1 at 0.4765 0.4823 0.2980; neighbours 5 O at 1.84–1.89 Å, 1 F at 2.09 Å
Fe ×1 at 0.4753 0.4812 0.1020; neighbours 5 O at 1.85–1.88 Å, 1 F at 2.11 Å
O ×1 at 0.2114 0.1970 0.7021; neighbours 3 Fe at 1.90–1.96 Å
O ×1 at 0.1868 0.1847 0.4993; neighbours 3 Fe at 1.87–1.93 Å
O ×1 at 0.1872 0.1951 0.2977; neighbours 3 Fe at 1.85–1.89 Å
O ×1 at 0.1866 0.1948 0.1001; neighbours 3 Fe at 1.86–1.91 Å
O ×1 at 0.3040 0.7016 0.0100; neighbours 3 Fe at 1.85–1.97 Å
O ×1 at 0.3225 0.6959 0.8047; neighbours 3 Fe at 1.87–1.90 Å
O ×1 at 0.3108 0.6848 0.5958; neighbours 3 Fe at 1.87–1.90 Å
O ×1 at 0.2939 0.6903 0.3897; neighbours 3 Fe at 1.84–1.98 Å
O ×1 at 0.3029 0.6834 0.1997; neighbours 3 Fe at 1.88–2.00 Å
O ×1 at 0.6916 0.3136 0.0086; neighbours 3 Fe at 1.85–1.97 Å
O ×1 at 0.6810 0.3045 0.3911; neighbours 3 Fe at 1.84–1.97 Å
O ×1 at 0.6774 0.3092 0.1997; neighbours 3 Fe at 1.88–2.01 Å
O ×1 at 0.8231 0.8219 0.9032; neighbours 3 Fe at 1.87–1.95 Å
O ×1 at 0.8094 0.7945 0.6981; neighbours 3 Fe at 1.90–1.96 Å
F ×1 at 0.2145 0.2101 0.9018; neighbours 3 Fe at 1.99–2.14 Å
F ×1 at 0.7163 0.3054 0.8045; neighbours 3 Fe at 2.03–2.09 Å
F ×1 at 0.7017 0.2905 0.5961; neighbours 3 Fe at 2.03–2.09 Å
F ×1 at 0.7958 0.7917 0.4964; neighbours 3 Fe at 2.02–2.16 Å
F ×1 at 0.7961 0.8042 0.1042; neighbours 3 Fe at 2.00–2.11 Å
F ×1 at 0.7948 0.8035 0.2967; neighbours 3 Fe at 2.01–2.09 Å
Volume 154.3 Å³ per formula unit, formation energy -1.734 eV/atom

Crystal structure (±3 kJ/mol per atom)

### BaMgMn2O5
Space group P1 (No. 1), 9 atoms in the conventional cell
Cell: a = 3.730 Å, b = 5.332 Å, c = 6.952 Å, α = 88.87 °, β = 87.68 °, γ = 70.72 °
Ba ×1; neighbours 8 O at 2.68–3.22 Å
Mg ×1; neighbours 5 O at 1.97–2.32 Å
Mn ×1; neighbours 5 O at 1.77–2.16 Å
Mn ×1; neighbours 5 O at 1.82–2.18 Å
O ×1; neighbours 2 Mg at 2.13 Å, 2 Mn at 2.16 Å, 2 Ba at 3.02 Å
O ×1; neighbours 3 Mn at 1.88–2.05 Å, 1 Mg at 2.05 Å
O ×1; neighbours 3 Mn at 1.92–1.97 Å, 1 Mg at 1.97 Å, 1 Ba at 3.22 Å
O ×1; neighbours 1 Mn at 1.77 Å, 3 Ba at 2.75–3.07 Å
O ×1; neighbours 1 Mn at 1.82 Å, 1 Mg at 2.32 Å, 2 Ba at 2.68–2.72 Å
Volume 130.4 Å³ per formula unit, formation energy −1953 kJ/mol

Polymorphs of BaMgMn2O5 (±7 meV/atom)

1) P1, 130.4 Å³ per formula unit, relative energy 197 meV/atom; a = 3.730 Å, b = 5.332 Å, c = 6.952 Å, α = 88.9 °, β = 87.7 °, γ = 70.7 °
   Ba: 8 O at 2.68–3.22 Å
   Mg: 5 O at 1.97–2.32 Å
   Mn: 5 O at 1.77–2.18 Å
   O: 0 to 2 Mg at 1.97–2.32 Å, 1 to 3 Mn at 1.77–2.18 Å, 0 to 3 Ba at 2.68–3.22 Å
2) Amm2, 112.9 Å³ per formula unit, relative energy 0 meV/atom; a = 3.931 Å, b = 3.672 Å, c = 15.651 Å
   Ba: 10 O at 2.63–3.29 Å
   Mg: 5 O at 1.98–2.09 Å
   Mn: 5 O at 1.81–2.23 Å
   O: 1 to 3 Mn at 1.81–2.23 Å, 0 to 4 Ba at 2.63–3.29 Å, 0 to 2 Mg at 1.98–2.09 Å

Polymorphs of Ba2MgMnO4 (±1.2 kcal/mol)

a) I4/mmm, 148.1 Å³ per formula unit, energy above the lowest 60.5 kcal/mol; a = 3.977 Å, c = 18.722 Å
   Ba (0.000, 0.000, 0.321): 5 O at 2.45–2.82 Å
   Mg (0.500, 0.500, 0.000): 4 O at 1.99 Å
   Mn (0.500, 0.500, 0.500): 4 O at 1.99 Å
   O (0.500, 0.000, 0.500): 2 Mn at 1.99 Å, 2 Mg at 1.99 Å
   O (0.000, 0.000, 0.190): 5 Ba at 2.45–2.82 Å
b) P4/mmm, 137.6 Å³ per formula unit, energy above the lowest 51.5 kcal/mol; a = 3.924 Å, c = 8.937 Å
   Ba (0.000, 0.000, 0.787): 8 O at 2.73–2.86 Å
   Mg (0.500, 0.500, 0.500): 2 O at 1.88 Å
   Mn (0.500, 0.500, 0.000): 6 O at 1.96–2.59 Å
   O (0.500, 0.000, 0.000): 2 Mn at 1.96 Å, 4 Ba at 2.73 Å
   O (0.500, 0.500, 0.290): 1 Mg at 1.88 Å, 1 Mn at 2.59 Å, 4 Ba at 2.86 Å
c) P4mm, 122.9 Å³ per formula unit, energy above the lowest 0.0 kcal/mol; a = 3.957 Å, c = 7.850 Å
   Ba (0.500, 0.500, 0.684): 9 O at 2.55–3.37 Å
   Ba (0.000, 0.000, 0.330): 9 O at 2.66–3.07 Å
   Mg (0.500, 0.500, 0.102): 5 O at 2.02–2.05 Å
   Mn (0.000, 0.000, 0.932): 5 O at 2.06–2.13 Å
   O (0.000, 0.500, 0.032): 2 Mg at 2.05 Å, 2 Mn at 2.13 Å, 4 Ba at 3.07–3.37 Å
   O (0.500, 0.500, 0.359): 1 Mg at 2.02 Å, 5 Ba at 2.55–2.81 Å
   O (0.000, 0.000, 0.669): 1 Mn at 2.06 Å, 5 Ba at 2.66–2.80 Å
d) I-4m2, 131.1 Å³ per formula unit, energy above the lowest 49.0 kcal/mol; a = 3.431 Å, c = 22.276 Å
   Ba (0.500, 0.500, 0.869): 6 O at 2.47–2.84 Å
   Mg (0.000, 0.500, 0.750): 4 O at 2.08 Å
   Mn (0.000, 0.000, 0.000): 4 O at 2.06 Å
   O (0.000, 0.500, 0.948): 2 Mn at 2.06 Å, 2 Ba at 2.47 Å
   O (0.500, 0.500, 0.697): 2 Mg at 2.08 Å, 4 Ba at 2.84 Å

Crystal structures (±0.03 eV per atom)

Na2Ba6Mn2Ta2O17
Space group P6_3/mmc (No. 194), 58 atoms in the conventional cell
Cell: a = 5.859 Å, c = 29.897 Å
Ba ×4 at 0.6667 0.3333 0.6793; neighbours 12 O at 2.80–3.57 Å
Ba ×2 at 0.0000 0.0000 0.5000; neighbours 12 O at 2.81–3.38 Å
Ba ×4 at 0.6667 0.3333 0.0900; neighbours 10 O at 2.57–2.98 Å
Ba ×2 at 0.0000 0.0000 0.7500; neighbours 12 O at 2.93–2.99 Å
Na ×4 at 0.0000 0.0000 0.6241; neighbours 6 O at 2.22–2.37 Å
Ta ×4 at 0.6667 0.3333 0.2014; neighbours 6 O at 1.88–2.12 Å
Mn ×4 at 0.6667 0.3333 0.5520; neighbours 4 O at 1.67–1.70 Å
O ×4 at 0.6667 0.3333 0.0040; neighbours 1 Mn at 1.67 Å, 4 Ba at 2.57–3.38 Å
O ×12 at 0.3479 0.1740 0.1693; neighbours 1 Ta at 1.88 Å, 1 Na at 2.22 Å, 4 Ba at 2.87–2.99 Å
O ×6 at 0.0291 0.5146 0.7500; neighbours 2 Ta at 2.12 Å, 4 Ba at 2.80–2.93 Å
O ×12 at 0.3527 0.1763 0.5723; neighbours 1 Mn at 1.70 Å, 1 Na at 2.37 Å, 4 Ba at 2.81–3.57 Å
Volume 444.3 Å³ per formula unit, formation energy -81.32 eV per formula unit
Same arrangement of atoms: Na2Ba6Ta2V2O17, Na2Ba6Mn2Nb2O17

Ba3MnNb2O9
Space group P-3m1 (No. 164), 15 atoms in the conventional cell
Cell: a = 5.795 Å, c = 7.123 Å
Ba ×1 at 0.0000 0.0000 0.0000; neighbours 12 O at 2.88–2.90 Å
Ba ×2 at 0.6667 0.3333 0.6668; neighbours 12 O at 2.90–2.94 Å
Mn ×1 at 0.0000 0.0000 0.5000; neighbours 6 O at 2.16 Å
Nb ×2 at 0.6667 0.3333 0.1752; neighbours 6 O at 1.91–2.09 Å
O ×3 at 0.5000 0.5000 0.0000; neighbours 2 Nb at 2.09 Å, 4 Ba at 2.90 Å
O ×6 at 0.1735 0.3470 0.6787; neighbours 1 Nb at 1.91 Å, 1 Mn at 2.16 Å, 4 Ba at 2.88–2.94 Å
Volume 207.2 Å³ per formula unit, formation energy -46.94 eV per formula unit
Same arrangement of atoms: Sr3MgTa2O9, Ba3CaTa2O9, Ba3CoTa2O9, Ba3SrTa2O9

Ba2MnNbO6
Space group I4/mmm (No. 139), 20 atoms in the conventional cell
Cell: a = 5.580 Å, c = 8.467 Å
Ba ×4 at 0.5000 0.0000 0.2500; neighbours 12 O at 2.79–2.89 Å
Mn ×2 at 0.5000 0.5000 0.0000; neighbours 6 O at 1.94–2.28 Å
Nb ×2 at 0.0000 0.0000 0.0000; neighbours 6 O at 1.96–2.01 Å
O ×4 at 0.0000 0.0000 0.2313; neighbours 1 Nb at 1.96 Å, 1 Mn at 2.28 Å, 4 Ba at 2.79 Å
O ×8 at 0.7541 0.7541 0.5000; neighbours 1 Mn at 1.94 Å, 1 Nb at 2.01 Å, 4 Ba at 2.89 Å
Volume 131.8 Å³ per formula unit, formation energy -29.87 eV per formula unit
Same arrangement of atoms: Rb2NaRuF6, Rb2HgAuBr6, Rb2AgRuF6, K2LiRuF6

BaNdMn2O6
Space group P4/mmm (No. 123), 10 atoms in the conventional cell
Cell: a = 3.865 Å, c = 7.720 Å
Ba ×1 at 0.5000 0.5000 0.5000; neighbours 12 O at 2.73–2.86 Å
Nd ×1 at 0.5000 0.5000 0.0000; neighbours 12 O at 2.60–2.73 Å
Mn ×2 at 0.0000 0.0000 0.7539; neighbours 6 O at 1.90–1.96 Å
O ×1 at 0.0000 0.0000 0.0000; neighbours 2 Mn at 1.90 Å, 4 Nd at 2.73 Å
O ×4 at 0.5000 0.0000 0.7739; neighbours 2 Mn at 1.94 Å, 2 Nd at 2.60 Å, 2 Ba at 2.86 Å
O ×1 at 0.0000 0.0000 0.5000; neighbours 2 Mn at 1.96 Å, 4 Ba at 2.73 Å
Volume 115.3 Å³ per formula unit, formation energy -27.62 eV per formula unit
Same arrangement of atoms: KNaMo2O6, LaCeAl2O6, BaCo2SmO6

Ba5J8Mn4O21 (I4/m), J = Nd, Sm, Gd and Ho (±0.03 eV/atom)

Ba5Nd8Mn4O21: a 14.152 Å; c 5.851 Å; energy of formation -3.196 eV/atom. Ba5Sm8Mn4O21: a 14.036 Å; c 5.807 Å; energy of formation -3.208 eV/atom. Ba5Gd8Mn4O21: a 13.949 Å; c 5.773 Å; energy of formation -3.237 eV/atom. Ba5Ho8Mn4O21: a 13.796 Å; c 5.718 Å; energy of formation -3.284 eV/atom.

Polymorphs of BaMg14Mn (±10 kJ/mol)

1) Amm2, 391.4 Å³ per formula unit, relative energy 0.0 kJ/mol; a = 10.493 Å, b = 6.405 Å, c = 11.647 Å
   Ba: 2 Mn at 3.23 Å, 14 Mg at 3.29–4.31 Å
   Mg: 8 to 12 Mg at 3.06–3.45 Å, 0 to 1 Mn at 2.99–3.26 Å, 0 to 2 Ba at 3.29–4.31 Å
   Mn: 8 Mg at 2.99–3.26 Å, 2 Ba at 3.23 Å

2) P-6m2, 392.3 Å³ per formula unit, relative energy 8.2 kJ/mol; a = 6.575 Å, c = 10.478 Å
   Ba: 12 Mg at 3.29–3.41 Å
   Mg: 10 to 12 Mg at 3.09–3.45 Å, 0 to 2 Mn at 3.08–3.29 Å, 0 to 2 Ba at 3.29–3.41 Å
   Mn: 12 Mg at 3.08–3.29 Å

BaX2MnS5 (I4/mcm), X = La, Ce, Pr and Nd (±3 kJ/mol per atom)

compound   a (Å)  c (Å)   volume per formula unit (Å³)  formation energy from the elements (kJ/mol)
BaLa2MnS5  7.955  13.775  217.9                         -1913
BaCe2MnS5  7.869  13.737  212.6                         -1897
BaPr2MnS5  7.827  13.722  210.2                         -1876
BaNd2MnS5  7.797  13.696  208.1                         -1872

Polymorphs of BaMg6Mn (±1.2 kcal/mol)

A) Pm, 215.4 Å³ per formula unit, relative energy 0.0 kcal/mol; a = 5.679 Å, b = 4.987 Å, c = 15.228 Å, β = 92.4 °
   Ba: 12 to 14 Mg at 3.51–4.44 Å, 2 Mn at 3.60 Å, 2 Ba at 4.99 Å
   Mg: 0 to 2 Mn at 2.84–3.05 Å, 5 to 9 Mg at 3.04–3.43 Å, 0 to 4 Ba at 3.51–4.44 Å
   Mn: 8 Mg at 2.84–3.05 Å, 2 Ba at 3.60 Å
B) Pm, 214.7 Å³ per formula unit, relative energy 3.0 kcal/mol; a = 5.634 Å, b = 5.036 Å, c = 7.568 Å, β = 91.6 °
   Ba: 12 Mg at 3.55–3.92 Å, 2 Mn at 3.55 Å, 2 Ba at 5.04 Å
   Mg: 4 to 8 Mg at 2.97–3.45 Å, 0 to 2 Mn at 3.00–3.42 Å, 0 to 4 Ba at 3.55–3.92 Å
   Mn: 9 Mg at 3.00–3.42 Å, 2 Ba at 3.55 Å

Polymorphs of Ba4MgMn4P8O28 (±7 meV/atom)

1) P1, 630.0 Å³ per formula unit, relative energy 16 meV/atom; a = 5.638 Å, b = 8.599 Å, c = 13.002 Å, α = 88.1 °, β = 89.2 °, γ = 89.6 °
   Ba: 9 O at 2.65–3.40 Å
   Mg: 2 O at 2.13–2.43 Å
   Mn: 5 to 6 O at 2.08–2.50 Å
   P: 4 O at 1.50–1.64 Å
   O: 1 to 2 P at 1.50–1.64 Å, 0 to 1 Mg at 2.13–2.43 Å, 0 to 2 Ba at 2.65–3.40 Å, 0 to 1 Mn at 2.08–2.50 Å

2) P1, 658.2 Å³ per formula unit, relative energy 0 meV/atom; a = 5.540 Å, b = 8.790 Å, c = 13.598 Å, α = 87.5 °, β = 84.3 °, γ = 89.0 °
   Ba: 9 to 10 O at 2.59–3.62 Å
   Mg: 3 O at 1.92–2.06 Å
   Mn: 4 to 6 O at 2.01–2.41 Å
   P: 4 O at 1.50–1.62 Å
   O: 1 to 2 P at 1.50–1.62 Å, 0 to 1 Mg at 1.92–2.06 Å, 0 to 2 Ba at 2.59–3.62 Å, 0 to 2 Mn at 2.01–2.41 Å